# Crystal structures (computed, ±5 kJ/mol per atom)

### CaSmAg2
Space group Fm-3m (No. 225), 16 atoms in the conventional cell
Cell: a = 7.332 Å
Ca ×4 at 0.5000 0.0000 0.0000
Sm ×4 at 0.5000 0.0000 0.5000
Ag ×8 at 0.7500 0.2500 0.2500
Volume 98.5 Å³ per formula unit, formation energy -88 kJ/mol

### Ba10Cu15Gd3Y2O35
Space group Pmmm (No. 47), 65 atoms in the conventional cell
Cell: a = 3.812 Å, b = 11.630 Å, c = 19.340 Å
Ba ×4 at 0.0000 0.8173 0.7996
Ba ×4 at 0.0000 0.8164 0.5997
Ba ×2 at 0.0000 0.8175 0.0000
Gd ×2 at 0.0000 0.5000 0.7994
Gd ×1 at 0.0000 0.5000 0.0000
Y ×2 at 0.0000 0.5000 0.5995
Cu ×4 at 0.5000 0.6468 0.8997
Cu ×4 at 0.5000 0.6456 0.6992
Cu ×2 at 0.5000 0.6445 0.5000
Cu ×2 at 0.5000 0.0000 0.8998
Cu ×2 at 0.5000 0.0000 0.6997
Cu ×1 at 0.5000 0.0000 0.5000
O ×4 at 0.5000 0.8414 0.8998
O ×4 at 0.5000 0.8414 0.6997
O ×2 at 0.5000 0.8414 0.5000
O ×4 at 0.5000 0.6242 0.7995
O ×4 at 0.5000 0.6218 0.5996
O ×2 at 0.5000 0.6241 0.0000
O ×2 at 0.5000 0.0000 0.7996
O ×2 at 0.5000 0.0000 0.5998
O ×1 at 0.5000 0.0000 0.0000
O ×4 at 0.0000 0.6235 0.8997
O ×4 at 0.0000 0.6227 0.6988
O ×2 at 0.0000 0.6218 0.5000
Volume 857.5 Å³ per formula unit, formation energy -13157 kJ/mol

### Ce2Pt9Al16
Space group Immm (No. 71), 54 atoms in the conventional cell
Cell: a = 4.144 Å, b = 11.936 Å, c = 18.079 Å
Ce ×4 at 0.5000 0.0000 0.2266
Al ×8 at 0.5000 0.8829 0.3922
Al ×8 at 0.0000 0.6716 0.4212
Al ×8 at 0.0000 0.8079 0.7043
Al ×4 at 0.0000 0.0000 0.9146
Al ×4 at 0.0000 0.8870 0.5000
Pt ×4 at 0.5000 0.2488 0.5000
Pt ×8 at 0.5000 0.6871 0.3414
Pt ×4 at 0.0000 0.0000 0.6254
Pt ×2 at 0.0000 0.5000 0.5000
Volume 447.1 Å³ per formula unit, formation energy -2637 kJ/mol

### BaCaGdSbO6
Space group F-43m (No. 216), 40 atoms in the conventional cell
Cell: a = 8.361 Å
Ba ×4 at 0.5000 0.5000 0.0000
Ca ×4 at 0.5000 0.5000 0.5000
Gd ×4 at 0.2500 0.2500 0.2500
Sb ×4 at 0.7500 0.7500 0.7500
O ×24 at 0.0152 0.2500 0.7500
Volume 146.1 Å³ per formula unit, formation energy -2787 kJ/mol

### Ho3WB7
Space group Cmcm (No. 63), 44 atoms in the conventional cell
Cell: a = 3.424 Å, b = 15.843 Å, c = 9.400 Å
Ho ×8 at 0.5000 0.1071 0.9397
Ho ×4 at 0.0000 0.2553 0.7500
B ×8 at 0.5000 0.2725 0.9675
B ×8 at 0.5000 0.3652 0.6471
B ×8 at 0.5000 0.4807 0.5913
B ×4 at 0.0000 0.0461 0.7500
W ×4 at 0.0000 0.4468 0.7500
Volume 127.5 Å³ per formula unit, formation energy -713 kJ/mol

### LiMnP2O7
Space group P2_1/c (No. 14), 44 atoms in the conventional cell
Cell: a = 8.013 Å, b = 5.003 Å, c = 13.399 Å, β = 117.19 °
Li ×4 at 0.4186 0.2975 0.2887
Mn ×4 at 0.2674 0.2642 0.5255
P ×4 at 0.1761 0.7746 0.1478
P ×4 at 0.2954 0.7108 0.8853
O ×4 at 0.1454 0.7493 0.7575
O ×4 at 0.4730 0.8333 0.8878
O ×4 at 0.3184 0.4105 0.9099
O ×4 at 0.0118 0.2057 0.4460
O ×4 at 0.2240 0.6398 0.4533
O ×4 at 0.6720 0.0789 0.3422
O ×4 at 0.7583 0.9371 0.8495
Volume 119.5 Å³ per formula unit, formation energy -2602 kJ/mol

### ZnV4O9
Space group P2/c (No. 13), 28 atoms in the conventional cell
Cell: a = 8.120 Å, b = 4.815 Å, c = 11.387 Å, β = 133.83 °
V ×4 at 0.6843 0.6530 0.1579
V ×4 at 0.8859 0.3738 0.0454
Zn ×2 at 0.5000 0.2193 0.2500
O ×2 at 0.0000 0.5428 0.2500
O ×4 at 0.1460 0.0436 0.4642
O ×4 at 0.3658 0.0369 0.8170
O ×4 at 0.1968 0.4655 0.1470
O ×4 at 0.5984 0.4542 0.4542
Volume 160.6 Å³ per formula unit, formation energy -3184 kJ/mol

### PrTi2O6
Space group Pmn2_1 (No. 31), 18 atoms in the conventional cell
Cell: a = 7.511 Å, b = 5.556 Å, c = 5.144 Å
Pr ×2 at 0.5000 0.1529 0.0196
Ti ×4 at 0.7459 0.7178 0.0213
O ×2 at 0.0000 0.7216 0.1079
O ×4 at 0.6921 0.4326 0.1848
O ×4 at 0.2857 0.9566 0.2764
O ×2 at 0.0000 0.2286 0.4181
Volume 107.3 Å³ per formula unit, formation energy -2730 kJ/mol